# Relaxed crystal structure (calculated, from a machine-learned potential, ±0.03 eV per atom)

### HoInGe2O7
Space group C2 (No. 5), 22 atoms in the conventional cell
Cell: a = 6.843 Å, b = 8.862 Å, c = 4.874 Å, β = 101.17 °
Ho ×2 at 0.5000 0.2067 0.5000; neighbours 6 O at 2.22–2.38 Å
In ×2 at 0.5000 0.8152 0.5000; neighbours 6 O at 2.12–2.20 Å
Ge ×4 at 0.7718 0.9999 0.0859; neighbours 4 O at 1.73–1.76 Å
O ×4 at 0.7779 0.1644 0.2827; neighbours 1 Ge at 1.74 Å, 1 In at 2.14 Å, 1 Ho at 2.38 Å
O ×4 at 0.2585 0.8417 0.7118; neighbours 1 Ge at 1.75 Å, 1 In at 2.12 Å, 1 Ho at 2.22 Å
O ×2 at 0.5000 0.4476 0.0000; neighbours 2 Ge at 1.76 Å
O ×4 at 0.6034 0.0092 0.7710; neighbours 1 Ge at 1.73 Å, 1 In at 2.20 Å, 1 Ho at 2.22 Å
Volume 145.0 Å³ per formula unit, formation energy −27.19 eV per formula unit